## GInO3 in P6_3cm (No. 185): G = Eu, Gd, Dy, Ho and Er (calculated, from a machine-learned potential, ±3 kJ/mol per atom)

- EuInO3: a 6.350 Å, c 12.273 Å, volume per formula unit 71.4 Å³, G–O distance 2.31 Å, formation energy from the elements -1301 kJ/mol
- GdInO3: a 6.327 Å, c 12.267 Å, volume per formula unit 70.9 Å³, G–O distance 2.30 Å, formation energy from the elements -1390 kJ/mol
- DyInO3: a 6.271 Å, c 12.219 Å, volume per formula unit 69.3 Å³, G–O distance 2.27 Å, formation energy from the elements -1406 kJ/mol
- HoInO3: a 6.248 Å, c 12.197 Å, volume per formula unit 68.7 Å³, G–O distance 2.26 Å, formation energy from the elements -1413 kJ/mol
- ErInO3: a 6.231 Å, c 12.179 Å, volume per formula unit 68.2 Å³, G–O distance 2.25 Å, formation energy from the elements -1418 kJ/mol

## QIr2B2 in I4_1/amd (No. 141): Q = La, Pr, Nd, Sm, Tb and Dy (±5 kJ/mol per atom)

{"compound": "LaIr2B2", "a (Å)": "6.549", "c (Å)": "13.993", "volume per formula unit (Å³)": "75.0", "Q–B distance (Å)": "2.90", "formation energy (kJ/mol)": "-133"}
{"compound": "PrIr2B2", "a (Å)": "6.478", "c (Å)": "13.930", "volume per formula unit (Å³)": "73.1", "Q–B distance (Å)": "2.85", "formation energy (kJ/mol)": "-158"}
{"compound": "NdIr2B2", "a (Å)": "6.463", "c (Å)": "13.905", "volume per formula unit (Å³)": "72.6", "Q–B distance (Å)": "2.84", "formation energy (kJ/mol)": "-161"}
{"compound": "SmIr2B2", "a (Å)": "6.433", "c (Å)": "13.861", "volume per formula unit (Å³)": "71.7", "Q–B distance (Å)": "2.82", "formation energy (kJ/mol)": "-168"}
{"compound": "TbIr2B2", "a (Å)": "6.423", "c (Å)": "13.703", "volume per formula unit (Å³)": "70.7", "Q–B distance (Å)": "2.80", "formation energy (kJ/mol)": "-173"}
{"compound": "DyIr2B2", "a (Å)": "6.409", "c (Å)": "13.690", "volume per formula unit (Å³)": "70.3", "Q–B distance (Å)": "2.79", "formation energy (kJ/mol)": "-179"}

## EIr2Si2 in P4/nmm (No. 129): E = La, Nd, Sm, Tb, Dy and Ho

compound: LaIr2Si2, NdIr2Si2, SmIr2Si2, TbIr2Si2, DyIr2Si2, HoIr2Si2
a (Å): 4.187, 4.143, 4.127, 4.100, 4.092, 4.083
c (Å): 9.884, 9.806, 9.771, 9.759, 9.759, 9.761
volume per formula unit (Å³): 86.6, 84.2, 83.2, 82.0, 81.7, 81.4
formation energy (kJ/mol): -481, -500, -503, -502, -504, -502

## MIrSi in Pnma (No. 62): M = Tb, Dy, Ho, Er, Tm and Lu (±0.05 eV/atom)

| compound | a (Å) | b (Å) | c (Å) | volume per formula unit (Å³) | M–Si distance (Å) | formation energy from the elements (eV/atom) |
| --- | --- | --- | --- | --- | --- | --- |
| TbIrSi | 6.868 | 4.196 | 7.381 | 53.2 | 2.93 | -1.052 |
| DyIrSi | 6.820 | 4.182 | 7.379 | 52.6 | 2.91 | -1.079 |
| HoIrSi | 6.779 | 4.169 | 7.383 | 52.2 | 2.90 | -1.096 |
| ErIrSi | 6.741 | 4.155 | 7.388 | 51.7 | 2.88 | -1.109 |
| TmIrSi | 6.704 | 4.141 | 7.396 | 51.3 | 2.87 | -1.109 |
| LuIrSi | 6.623 | 4.119 | 7.402 | 50.5 | 2.84 | -1.123 |